Crystal structure (computed, ±0.03 eV per atom)

### Cs2LiLuCl6
Space group Fm-3m (No. 225), 40 atoms in the conventional cell
Cell: a = 10.280 Å
Cs ×8 at 0.2500 0.2500 0.7500; neighbours 12 Cl at 3.63 Å
Li ×4 at 0.0000 0.5000 0.0000; neighbours 6 Cl at 2.57 Å
Lu ×4 at 0.0000 0.0000 0.0000; neighbours 6 Cl at 2.57 Å
Cl ×24 at 0.7499 0.5000 0.0000; neighbours 1 Lu at 2.57 Å, 1 Li at 2.57 Å, 4 Cs at 3.63 Å
Volume 271.6 Å³ per formula unit, formation energy -24.84 eV per formula unit